R2Pd2In, R = La, Ce, Pr, Nd, Sm, Gd, Tb, Dy, Ho, Er, Tm, Yb and Lu, space group P4/mbm (No. 127) (computed, ±5 kJ/mol per atom)

| compound | a (Å) | c (Å) | volume per formula unit (Å³) | R–Pd distance (Å) | formation energy (kJ/mol) |
| --- | --- | --- | --- | --- | --- |
| La2Pd2In | 7.831 | 3.946 | 121.0 | 2.93 | -416 |
| Ce2Pd2In | 7.714 | 3.824 | 113.8 | 2.87 | -433 |
| Pr2Pd2In | 7.736 | 3.859 | 115.5 | 2.89 | -434 |
| Nd2Pd2In | 7.710 | 3.833 | 113.9 | 2.87 | -434 |
| Sm2Pd2In | 7.666 | 3.790 | 111.4 | 2.86 | -437 |
| Gd2Pd2In | 7.646 | 3.744 | 109.4 | 2.84 | -442 |
| Tb2Pd2In | 7.630 | 3.703 | 107.8 | 2.83 | -449 |
| Dy2Pd2In | 7.625 | 3.666 | 106.6 | 2.82 | -455 |
| Ho2Pd2In | 7.612 | 3.642 | 105.5 | 2.81 | -461 |
| Er2Pd2In | 7.598 | 3.622 | 104.6 | 2.81 | -463 |
| Tm2Pd2In | 7.587 | 3.607 | 103.8 | 2.80 | -460 |
| Yb2Pd2In | 7.459 | 3.840 | 106.8 | 2.84 | -368 |
| Lu2Pd2In | 7.564 | 3.556 | 101.7 | 2.78 | -453 |

* * *

Crystal structures (±0.05 eV/atom)

### Tb2Pd2In
Space group P4/mbm (No. 127), 10 atoms in the conventional cell
Cell: a = 7.630 Å, c = 3.703 Å
Tb ×4 at 0.8272 0.3272 0.5000; neighbours 6 Pd at 2.83–2.97 Å, 4 In at 3.38 Å, 7 Tb at 3.70–3.99 Å
In ×2 at 0.5000 0.5000 0.0000; neighbours 4 Pd at 3.00 Å, 8 Tb at 3.38 Å
Pd ×4 at 0.8712 0.6288 0.0000; neighbours 1 Pd at 2.78 Å, 6 Tb at 2.83–2.97 Å, 2 In at 3.00 Å
Volume 107.8 Å³ per formula unit, formation energy -0.931 eV/atom

### Tb5Pd2In4
Space group Pbam (No. 55), 22 atoms in the conventional cell
Cell: a = 7.979 Å, b = 18.113 Å, c = 3.619 Å
Tb ×2 at 0.0000 0.5000 0.0000; neighbours 8 In at 3.21–3.32 Å, 6 Tb at 3.35–4.43 Å
Tb ×4 at 0.2429 0.2803 0.0000; neighbours 4 Pd at 2.93 Å, 6 In at 3.29–3.35 Å, 7 Tb at 3.62–4.43 Å
Tb ×4 at 0.1223 0.0811 0.0000; neighbours 2 Pd at 2.86 Å, 6 In at 3.21–3.35 Å, 6 Tb at 3.35–3.93 Å
In ×4 at 0.2085 0.9302 0.5000; neighbours 1 Pd at 2.95 Å, 8 Tb at 3.21–3.35 Å, 1 In at 3.26 Å
In ×4 at 0.0734 0.6505 0.5000; neighbours 2 Pd at 2.90–3.29 Å, 1 In at 3.26 Å, 8 Tb at 3.28–3.35 Å
Pd ×4 at 0.0266 0.1955 0.5000; neighbours 6 Tb at 2.86–2.93 Å, 3 In at 2.90–3.29 Å
Volume 261.5 Å³ per formula unit, formation energy -0.795 eV/atom

### Tb11Pd4In9
Space group Cmmm (No. 65), 48 atoms in the conventional cell
Cell: a = 14.492 Å, b = 21.788 Å, c = 3.644 Å
Tb ×8 at 0.2404 0.8277 0.5000; neighbours 2 Pd at 2.85 Å, 6 In at 3.17–3.35 Å, 6 Tb at 3.40–3.89 Å
Tb ×4 at 0.5000 0.3404 0.5000; neighbours 8 In at 3.28–3.40 Å, 6 Tb at 3.48–4.63 Å
Tb ×4 at 0.5000 0.1277 0.5000; neighbours 4 Pd at 2.92 Å, 6 In at 3.33–3.34 Å, 7 Tb at 3.64–4.63 Å
Tb ×4 at 0.3083 0.0000 0.5000; neighbours 4 Pd at 2.92 Å, 6 In at 3.32–3.35 Å, 7 Tb at 3.64–4.47 Å
Tb ×2 at 0.5000 0.5000 0.5000; neighbours 8 In at 3.19 Å, 6 Tb at 3.48–4.47 Å
In ×8 at 0.6038 0.2362 0.0000; neighbours 1 In at 3.01 Å, 1 Pd at 3.02 Å, 8 Tb at 3.22–3.35 Å
In ×8 at 0.1465 0.9292 0.0000; neighbours 1 Pd at 2.99 Å, 1 In at 3.08 Å, 8 Tb at 3.17–3.40 Å
In ×2 at 0.5000 0.0000 0.0000; neighbours 4 Pd at 3.13 Å, 8 Tb at 3.32 Å
Pd ×8 at 0.3473 0.8986 0.0000; neighbours 6 Tb at 2.85–2.92 Å, 3 In at 2.99–3.13 Å
Volume 575.3 Å³ per formula unit, formation energy -0.784 eV/atom

### TiPd2In
Space group Fm-3m (No. 225), 16 atoms in the conventional cell
Cell: a = 6.344 Å
Ti ×4 at 0.5000 0.5000 0.0000; neighbours 8 Pd at 2.75 Å, 6 In at 3.17 Å
In ×4 at 0.5000 0.5000 0.5000; neighbours 8 Pd at 2.75 Å, 6 Ti at 3.17 Å
Pd ×8 at 0.7500 0.2500 0.7500; neighbours 4 Ti at 2.75 Å, 4 In at 2.75 Å, 6 Pd at 3.17 Å
Volume 63.8 Å³ per formula unit, formation energy -0.700 eV/atom

### TmPd2In
Space group Fm-3m (No. 225), 16 atoms in the conventional cell
Cell: a = 6.629 Å
Tm ×4 at 0.0000 0.0000 0.0000; neighbours 8 Pd at 2.87 Å, 6 In at 3.31 Å, 12 Tm at 4.69 Å
In ×4 at 0.5000 0.0000 0.0000; neighbours 8 Pd at 2.87 Å, 6 Tm at 3.31 Å
Pd ×8 at 0.7500 0.2500 0.2500; neighbours 4 Tm at 2.87 Å, 4 In at 2.87 Å, 6 Pd at 3.31 Å
Volume 72.8 Å³ per formula unit, formation energy -0.951 eV/atom

### Y5Pd2In4
Space group Pbam (No. 55), 22 atoms in the conventional cell
Cell: a = 7.995 Å, b = 18.076 Å, c = 3.603 Å
Y ×4 at 0.2408 0.7813 0.5000; neighbours 4 Pd at 2.93 Å, 6 In at 3.28–3.36 Å, 7 Y at 3.60–4.40 Å
Y ×4 at 0.1191 0.5823 0.5000; neighbours 2 Pd at 2.83 Å, 6 In at 3.19–3.35 Å, 6 Y at 3.39–3.90 Å
Y ×2 at 0.0000 0.0000 0.5000; neighbours 8 In at 3.20–3.32 Å, 6 Y at 3.39–4.40 Å
In ×4 at 0.0781 0.1506 0.0000; neighbours 2 Pd at 2.90–3.27 Å, 8 Y at 3.26–3.36 Å, 1 In at 3.31 Å
In ×4 at 0.2082 0.4314 0.0000; neighbours 1 Pd at 2.96 Å, 8 Y at 3.19–3.35 Å, 1 In at 3.31 Å
Pd ×4 at 0.0255 0.6957 0.0000; neighbours 6 Y at 2.83–2.93 Å, 3 In at 2.90–3.27 Å
Volume 260.4 Å³ per formula unit, formation energy -0.802 eV/atom

* * *

Polymorphs of Pd3In (±7 meV/atom)

1) P4/mmm, 62.2 Å³ per formula unit, relative energy 118 meV/atom; a = 3.282 Å, c = 5.775 Å
   In (0.500, 0.500, 0.000): 10 Pd at 2.73–2.89 Å, 4 In at 3.28 Å
   Pd (0.000, 0.000, 0.250): 10 Pd at 2.73–3.28 Å, 4 In at 2.73 Å
   Pd (0.500, 0.500, 0.500): 12 Pd at 2.73–3.28 Å, 2 In at 2.89 Å
2) Pm-3m, 61.7 Å³ per formula unit, relative energy 28 meV/atom; a = 3.952 Å
   In (0.000, 0.000, 0.000): 12 Pd at 2.79 Å
   Pd (0.500, 0.500, 0.000): 8 Pd at 2.79 Å, 4 In at 2.79 Å
3) I4/mmm, 61.6 Å³ per formula unit, relative energy 0 meV/atom; a = 4.028 Å, c = 15.188 Å
   In (0.500, 0.500, 0.375): 12 Pd at 2.77–2.85 Å
   Pd (0.000, 0.500, 0.500): 4 In at 2.77 Å, 8 Pd at 2.78–2.85 Å
   Pd (0.000, 0.500, 0.250): 8 Pd at 2.76–2.85 Å, 4 In at 2.77 Å
   Pd (0.500, 0.500, 0.126): 8 Pd at 2.76–2.78 Å, 4 In at 2.85 Å
4) I4/mmm, 61.6 Å³ per formula unit, relative energy 4 meV/atom; a = 4.075 Å, c = 7.426 Å
   In (0.000, 0.000, 0.000): 12 Pd at 2.76–2.88 Å
   Pd (0.000, 0.500, 0.250): 8 Pd at 2.76–2.88 Å, 4 In at 2.76 Å
   Pd (0.500, 0.500, 0.000): 8 Pd at 2.76 Å, 4 In at 2.88 Å
5) R-3m, 63.5 Å³ per formula unit, relative energy 341 meV/atom; a = 2.931 Å, c = 25.598 Å
   In (0.000, 0.000, 0.000): 6 Pd at 2.69 Å, 6 In at 2.93 Å
   Pd (0.333, 0.667, 0.918): 3 In at 2.69 Å, 9 Pd at 2.75–2.93 Å
   Pd (0.667, 0.333, 0.833): 12 Pd at 2.75–2.93 Å

* * *

Polymorphs of PdIn3

a) Pm-3m, 81.2 Å³ per formula unit, relative energy 159 meV/atom; a = 4.331 Å
   In (0.500, 0.000, 0.000): 4 Pd at 3.06 Å, 8 In at 3.06 Å
   Pd (0.500, 0.500, 0.500): 12 In at 3.06 Å

b) P2_1/m, 83.5 Å³ per formula unit, relative energy 0 meV/atom; a = 5.502 Å, b = 4.443 Å, c = 7.347 Å, β = 111.6 °
   In (0.453, 0.250, 0.733): 3 Pd at 2.77–3.16 Å, 7 In at 2.85–3.22 Å
   In (0.863, 0.250, 0.584): 3 Pd at 2.80–3.01 Å, 7 In at 2.85–3.29 Å
   In (0.204, 0.250, 0.057): 4 Pd at 2.77–3.01 Å, 6 In at 2.96–3.29 Å
   Pd (0.210, 0.750, 0.814): 10 In at 2.77–3.16 Å

* * *

Crystal structures (±0.05 eV/atom)

### K3Pd
Space group Pm-3m (No. 221), 4 atoms in the conventional cell
Cell: a = 5.310 Å
K ×3; neighbours 4 Pd at 3.75 Å, 8 K at 3.75 Å
Pd ×1; neighbours 12 K at 3.75 Å
Volume 149.7 Å³ per formula unit, formation energy 0.264 eV/atom
Same arrangement of atoms: Fe3Pd, V3Ag, Ba3Sm, NaNd3

### K2Pd3S4
Space group Fddd (No. 70), 72 atoms in the conventional cell
Cell: a = 6.063 Å, b = 10.597 Å, c = 25.242 Å
K ×16; neighbours 8 S at 3.28–3.56 Å
Pd ×16; neighbours 4 S at 2.33–2.35 Å
Pd ×8; neighbours 4 S at 2.34 Å
S ×32; neighbours 3 Pd at 2.33–2.35 Å, 4 K at 3.28–3.56 Å
Volume 202.7 Å³ per formula unit, formation energy -0.804 eV/atom

### K2Pd3S2
Space group Fddd (No. 70), 112 atoms in the conventional cell
Cell: a = 7.944 Å, b = 10.381 Å, c = 30.383 Å
K ×32; neighbours 6 S at 3.14–3.92 Å
Pd ×32; neighbours 1 S at 2.29 Å, 1 Pd at 2.61 Å
Pd ×16; neighbours 2 S at 2.34 Å
S ×32; neighbours 1 S at 2.20 Å, 2 Pd at 2.29–2.34 Å, 6 K at 3.14–3.92 Å
Volume 156.6 Å³ per formula unit, formation energy -0.260 eV/atom

### K2PdS2
Space group Immm (No. 71), 10 atoms in the conventional cell
Cell: a = 3.585 Å, b = 7.077 Å, c = 9.254 Å
K ×4; neighbours 6 S at 3.21–3.25 Å
Pd ×2; neighbours 4 S at 2.37 Å
S ×4; neighbours 2 Pd at 2.37 Å, 6 K at 3.21–3.25 Å
Volume 117.4 Å³ per formula unit, formation energy -1.059 eV/atom

* * *

Crystal structures (±0.05 eV per atom)

K2Pd3Se2
Space group C2/c (No. 15), 56 atoms in the conventional cell
Cell: a = 10.710 Å, b = 8.199 Å, c = 14.713 Å, β = 92.85 °
K ×8 at 0.6460 0.3666 0.8091
K ×8 at 0.1121 0.3380 0.8317
Pd ×8 at 0.7466 0.4211 0.4885
Pd ×8 at 0.5079 0.3266 0.5201
Pd ×4 at 0.5000 0.0000 0.0000
Pd ×4 at 0.7500 0.2500 0.0000
Se ×8 at 0.3917 0.1295 0.8695
Se ×8 at 0.3651 0.5789 0.8958
Volume 161.3 Å³ per formula unit, formation energy -4.02 eV per formula unit

---

K2PdTe2
Space group Immm (No. 71), 10 atoms in the conventional cell
Cell: a = 3.963 Å, b = 8.530 Å, c = 10.665 Å
K ×4 at 0.0000 0.5000 0.7188
Te ×4 at 0.0000 0.7962 0.5000
Pd ×2 at 0.5000 0.0000 0.5000
Volume 180.2 Å³ per formula unit, formation energy -3.95 eV per formula unit

---

K16PdTl22
Space group R32 (No. 155), 117 atoms in the conventional cell
Cell: a = 9.827 Å, c = 50.548 Å
K ×18 at 0.5990 0.9607 0.0614
K ×18 at 0.9184 0.2941 0.2299
K ×6 at 0.6667 0.3333 0.0035
K ×6 at 0.0000 0.0000 0.1720
Tl ×9 at 0.6096 0.6667 0.1667
Tl ×9 at 0.2197 0.2197 0.0000
Tl ×18 at 0.9913 0.2956 0.0314
Tl ×18 at 0.3260 0.3841 0.1981
Tl ×6 at 0.3333 0.6667 0.1102
Tl ×6 at 0.0000 0.0000 0.9478
Pd ×3 at 0.3333 0.6667 0.1667
Volume 1409.2 Å³ per formula unit, formation energy -6.72 eV per formula unit